Crystal structures (computed, from a machine-learned potential, ±1.2 kcal/mol per atom)

Na7Ag4Al11Si13O48
Space group P1 (No. 1), 83 atoms in the conventional cell
Cell: a = 11.527 Å, b = 12.149 Å, c = 12.743 Å, α = 89.06 °, β = 89.18 °, γ = 89.78 °
Na: neighbours 3 to 5 O at 2.23–2.71 Å
Al: neighbours 4 O at 1.67–1.80 Å
Si: neighbours 4 O at 1.57–1.66 Å
Ag: neighbours 3 to 4 O at 2.19–2.71 Å
O: neighbours 0 to 2 Si at 1.57–1.66 Å, 0 to 2 Ag at 2.19–2.71 Å, 0 to 3 Na at 2.23–2.71 Å, 0 to 2 Al at 1.67–1.80 Å
Volume 1784.1 Å³ per formula unit, formation energy -5419 kcal/mol

SrB12O7
Space group R3 (No. 146), 60 atoms in the conventional cell
Cell: a = 8.058 Å, c = 8.960 Å
Sr ×3 at 0.6667 0.3333 0.2926; neighbours 10 O at 2.53–3.29 Å
B ×9 at 0.6436 0.4790 0.6692; neighbours 2 O at 1.41–1.53 Å, 3 B at 1.83–1.88 Å
B ×9 at 0.8789 0.3540 0.8693; neighbours 1 O at 1.41 Å, 5 B at 1.71–1.86 Å
B ×9 at 0.4424 0.3059 0.7878; neighbours 1 O at 1.45 Å, 5 B at 1.79–1.88 Å
B ×9 at 0.6744 0.2049 0.9792; neighbours 1 O at 1.44 Å, 5 B at 1.71–1.85 Å
O ×9 at 0.0102 0.7563 0.7677; neighbours 2 B at 1.44 Å, 2 Sr at 2.64–3.29 Å
O ×9 at 0.3054 0.9560 0.9167; neighbours 2 B at 1.41 Å, 1 Sr at 2.68 Å
O ×3 at 0.6667 0.3333 0.5750; neighbours 3 B at 1.53 Å, 1 Sr at 2.53 Å
Volume 168.0 Å³ per formula unit, formation energy -684 kcal/mol

ScCuGa
Space group C2/m (No. 12), 12 atoms in the conventional cell
Cell: a = 9.711 Å, b = 4.158 Å, c = 6.479 Å, β = 131.05 °
Sc ×4 at 0.0358 0.5000 0.7912; neighbours 6 Cu at 2.86–3.07 Å, 6 Ga at 2.90–3.01 Å, 6 Sc at 3.21–4.16 Å
Ga ×4 at 0.3318 0.5000 0.3797; neighbours 3 Cu at 2.41–2.66 Å, 1 Ga at 2.53 Å, 6 Sc at 2.90–3.01 Å
Cu ×4 at 0.1646 0.0000 0.2061; neighbours 3 Ga at 2.41–2.66 Å, 1 Cu at 2.48 Å, 6 Sc at 2.86–3.07 Å
Volume 49.3 Å³ per formula unit, formation energy -35 kcal/mol

AlInSe3
Space group P6_1 (No. 169), 30 atoms in the conventional cell
Cell: a = 6.946 Å, c = 18.640 Å
Al ×6 at 0.0160 0.6856 0.0248; neighbours 4 Se at 2.36–2.42 Å
In ×6 at 0.3312 0.3363 0.9965; neighbours 5 Se at 2.59–2.85 Å
Se ×6 at 0.0472 0.6806 0.5110; neighbours 1 Al at 2.37 Å, 2 In at 2.59–2.85 Å
Se ×6 at 0.9840 0.7043 0.1533; neighbours 2 Al at 2.40 Å, 1 In at 2.64 Å
Se ×6 at 0.3778 0.3557 0.1471; neighbours 1 Al at 2.36 Å, 2 In at 2.60–2.82 Å
Volume 129.8 Å³ per formula unit, formation energy -100 kcal/mol
Same arrangement of atoms: InGaS3, AlInS3, InGaSe3